## Crystal structure (calculated, ±0.04 eV/atom)

### U3O8
Space group Cmmm (No. 65), 22 atoms in the conventional cell
Cell: a = 7.038 Å, b = 11.398 Å, c = 4.127 Å
U ×4; neighbours 7 O at 2.06–2.35 Å
U ×2; neighbours 6 O at 2.06–2.09 Å
O ×8; neighbours 3 U at 2.09–2.35 Å
O ×2; neighbours 2 U at 2.08 Å
O ×2; neighbours 2 U at 2.06 Å
O ×4; neighbours 2 U at 2.06 Å
Volume 165.5 Å³ per formula unit, formation energy -3.419 eV/atom